## Ga2S3 with sulfides of the alkaline earth metals (calculated, machine-learned potential, ±5 kcal/mol)

element,reaction,reaction energy per formula unit formed (kcal/mol),change in volume (%)
Mg,2 MgS + Ga2S3 → Mg2Ga2S5,-2,1.8
Sr,2 SrS + Ga2S3 → Sr2Ga2S5,-14,-3.2
Ba,2 BaS + Ga2S3 → Ba2Ga2S5,-23,-1.9

---

## Ga2S3 with sulfides of the alkaline earth metals (±4 kcal/mol)

element  reaction                energy per formula unit of product (kcal/mol)
Mg       MgS + Ga2S3 -> MgGa2S4  -3
Ca       CaS + Ga2S3 -> CaGa2S4  -6
Sr       SrS + Ga2S3 -> SrGa2S4  -15
Ba       BaS + Ga2S3 -> BaGa2S4  -20